Relaxed crystal structures (computed, ±0.7 kcal/mol per atom)

Mg2GeO4
Space group Fd-3m (No. 227), 56 atoms in the conventional cell, origin choice 2
Cell: a = 8.210 Å
Mg ×16 at 0.0000 0.5000 0.5000
Ge ×8 at 0.1250 0.6250 0.1250
O ×32 at 0.0004 0.5004 0.2496
Volume 69.2 Å³ per formula unit, formation energy -442 kcal/mol
Same arrangement of atoms: ZnY2S4, Zn2SiO4, CoRh2O4, ZnMn2S4

---

MgGeO3
Space group Cmcm (No. 63), 20 atoms in the conventional cell
Cell: a = 2.794 Å, b = 9.296 Å, c = 6.890 Å
Mg ×4 at 0.5000 0.2399 0.7500
Ge ×4 at 0.0000 0.0000 0.0000
O ×8 at 0.5000 0.1308 0.4401
O ×4 at 0.5000 0.4173 0.2500
Volume 44.7 Å³ per formula unit, formation energy -274 kcal/mol

---

Mg2Ge2O5
Space group P4/mmm (No. 123), 9 atoms in the conventional cell
Cell: a = 3.808 Å, c = 6.183 Å
Mg ×1 at 0.0000 0.0000 0.0000
Mg ×1 at 0.0000 0.0000 0.5000
Ge ×2 at 0.5000 0.5000 0.2047
O ×4 at 0.5000 0.0000 0.2214
O ×1 at 0.5000 0.5000 0.5000
Volume 89.6 Å³ per formula unit, formation energy -382 kcal/mol

---

MgGeO3
Space group R-3 (No. 148), 30 atoms in the conventional cell
Cell: a = 4.917 Å, c = 13.671 Å
Mg ×6 at 0.0000 0.0000 0.3587
Ge ×6 at 0.6667 0.3333 0.4870
O ×18 at 0.0176 0.3763 0.4228
Volume 47.7 Å³ per formula unit, formation energy -289 kcal/mol
Same arrangement of atoms: ZnGeO3